# Crystal structure (computed, machine-learned potential, ±0.7 kcal/mol per atom)

GaPO4
Space group P3_121 (No. 152), 18 atoms in the conventional cell
Cell: a = 4.877 Å, c = 11.015 Å
Ga ×3; neighbours 4 O at 1.81 Å
P ×3; neighbours 4 O at 1.53 Å
O ×6; neighbours 1 P at 1.53 Å, 1 Ga at 1.82 Å
O ×6; neighbours 1 P at 1.53 Å, 1 Ga at 1.81 Å
Volume 75.6 Å³ per formula unit, formation energy -343 kcal/mol
Same arrangement of atoms: MnPO4, BAsO4, LiFeF4, BPO4